## Crystal structure (computed, machine-learned potential, ±0.7 kcal/mol per atom)

TlAgPSe3
Space group P2_1/c (No. 14), 48 atoms in the conventional cell
Cell: a = 10.169 Å, b = 12.517 Å, c = 9.560 Å, β = 96.26 °
Tl ×4 at 0.9210 0.3835 0.3819; neighbours 9 Se at 3.08–3.76 Å
Tl ×4 at 0.3235 0.1753 0.3905; neighbours 7 Se at 3.20–3.76 Å
Ag ×4 at 0.7875 0.9483 0.2092; neighbours 4 Se at 2.60–2.73 Å
Ag ×4 at 0.6728 0.1837 0.2385; neighbours 4 Se at 2.66–2.76 Å
P ×4 at 0.5653 0.4763 0.4149; neighbours 3 Se at 2.19–2.21 Å, 1 P at 2.29 Å
P ×4 at 0.9541 0.0815 0.4958; neighbours 3 Se at 2.17–2.19 Å, 1 P at 2.24 Å
Se ×4 at 0.7697 0.4270 0.0907; neighbours 1 P at 2.17 Å, 2 Tl at 3.08–3.26 Å
Se ×4 at 0.8972 0.8123 0.3954; neighbours 1 P at 2.19 Å, 1 Ag at 2.62 Å, 4 Tl at 3.20–3.76 Å
Se ×4 at 0.7314 0.9110 0.9415; neighbours 1 P at 2.19 Å, 1 Ag at 2.60 Å, 4 Tl at 3.30–3.76 Å
Se ×4 at 0.6209 0.3077 0.4596; neighbours 1 P at 2.21 Å, 2 Ag at 2.66–2.72 Å, 2 Tl at 3.36–3.45 Å
Se ×4 at 0.4541 0.4960 0.2071; neighbours 1 P at 2.19 Å, 2 Ag at 2.73–2.76 Å, 1 Tl at 3.39 Å
Se ×4 at 0.9330 0.1258 0.2726; neighbours 1 P at 2.19 Å, 2 Ag at 2.70–2.73 Å, 3 Tl at 3.40–3.75 Å
Volume 151.2 Å³ per formula unit, formation energy -37 kcal/mol